# Relaxed crystal structures (calculated, ±0.05 eV per atom)

SmGaSb2
Space group C222_1 (No. 20), 16 atoms in the conventional cell
Cell: a = 4.258 Å, b = 22.080 Å, c = 4.303 Å
Sm ×4 at 0.0000 0.6375 0.7500; neighbours 8 Sb at 3.18–3.28 Å, 2 Ga at 3.29 Å, 4 Sm at 4.26–4.30 Å
Ga ×4 at 0.6580 0.0000 0.5000; neighbours 2 Ga at 2.54 Å, 2 Sb at 2.74 Å, 2 Sm at 3.29 Å
Sb ×4 at 0.5000 0.7503 0.7500; neighbours 4 Sb at 3.03 Å, 4 Sm at 3.28 Å
Sb ×4 at 0.5000 0.5929 0.2500; neighbours 2 Ga at 2.74 Å, 4 Sm at 3.18 Å
Volume 101.1 Å³ per formula unit, formation energy -3.13 eV per formula unit

SmGaSb2
Space group P4/mmm (No. 123), 4 atoms in the conventional cell
Cell: a = 4.277 Å, c = 6.230 Å
Sm ×1 at 0.0000 0.0000 0.5000; neighbours 6 Sb at 3.02–3.11 Å, 4 Sm at 4.28 Å
Ga ×1 at 0.5000 0.5000 0.0000; neighbours 6 Sb at 3.02–3.11 Å
Sb ×1 at 0.5000 0.5000 0.5000; neighbours 4 Sm at 3.02 Å, 2 Ga at 3.11 Å
Sb ×1 at 0.0000 0.0000 0.0000; neighbours 4 Ga at 3.02 Å, 2 Sm at 3.11 Å
Volume 114.0 Å³ per formula unit, formation energy -1.92 eV per formula unit

Sr3GaSb3
Space group P2_1/c (No. 14), 56 atoms in the conventional cell
Cell: a = 11.686 Å, b = 14.446 Å, c = 13.423 Å, β = 124.96 °
Sr ×4 at 0.0779 0.5668 0.6642; neighbours 2 Ga at 3.17–3.28 Å, 6 Sb at 3.27–3.72 Å, 6 Sr at 4.16–4.63 Å
Sr ×4 at 0.4037 0.7168 0.0911; neighbours 2 Ga at 3.18–3.20 Å, 6 Sb at 3.20–3.58 Å, 6 Sr at 4.29–4.66 Å
Sr ×4 at 0.8631 0.7495 0.3416; neighbours 1 Ga at 3.27 Å, 6 Sb at 3.31–3.57 Å, 9 Sr at 4.42–4.75 Å
Sr ×4 at 0.3507 0.4245 0.0235; neighbours 6 Sb at 3.31–3.60 Å, 1 Ga at 3.33 Å, 9 Sr at 4.29–4.76 Å
Sr ×4 at 0.1394 0.9293 0.6819; neighbours 6 Sb at 3.29–3.53 Å, 1 Ga at 3.30 Å, 9 Sr at 4.45–4.72 Å
Sr ×4 at 0.3809 0.0955 0.0379; neighbours 6 Sb at 3.32–3.57 Å, 1 Ga at 3.41 Å, 9 Sr at 4.43–4.76 Å
Ga ×4 at 0.8709 0.2453 0.6784; neighbours 4 Sb at 2.68–2.79 Å, 4 Sr at 3.17–3.30 Å
Ga ×4 at 0.6279 0.4088 0.3110; neighbours 4 Sb at 2.64–2.78 Å, 4 Sr at 3.18–3.41 Å
Sb ×4 at 0.1546 0.9008 0.9495; neighbours 2 Ga at 2.73 Å, 6 Sr at 3.27–3.58 Å
Sb ×4 at 0.3907 0.0931 0.7956; neighbours 1 Ga at 2.66 Å, 6 Sr at 3.32–3.56 Å
Sb ×4 at 0.1146 0.5904 0.9263; neighbours 1 Ga at 2.70 Å, 6 Sr at 3.29–3.38 Å
Sb ×4 at 0.1106 0.2582 0.8996; neighbours 1 Ga at 2.68 Å, 6 Sr at 3.31–3.50 Å
Sb ×4 at 0.3508 0.0673 0.2748; neighbours 1 Ga at 2.64 Å, 6 Sr at 3.20–3.60 Å
Sb ×4 at 0.3669 0.7380 0.8204; neighbours 2 Ga at 2.78 Å, 6 Sr at 3.41–3.72 Å
Volume 232.2 Å³ per formula unit, formation energy -7.17 eV per formula unit

Ti10Ga3Sb3
Space group P-62m (No. 189), 16 atoms in the conventional cell
Cell: a = 7.797 Å, c = 5.325 Å
Ti ×4 at 0.6667 0.3333 0.2403; neighbours 8 Ti at 2.56–3.33 Å, 3 Ga at 2.73 Å, 3 Sb at 2.76 Å
Ti ×3 at 0.7516 0.7516 0.0000; neighbours 3 Ga at 2.65–2.84 Å, 2 Sb at 2.91 Å, 10 Ti at 3.25–3.35 Å
Ti ×3 at 0.2392 0.2392 0.5000; neighbours 3 Sb at 2.70–2.83 Å, 2 Ga at 2.90 Å, 10 Ti at 3.23–3.33 Å
Ga ×3 at 0.3874 0.3874 0.0000; neighbours 9 Ti at 2.65–2.90 Å, 2 Sb at 3.15 Å
Sb ×3 at 0.6024 0.6024 0.5000; neighbours 9 Ti at 2.70–2.91 Å, 2 Ga at 3.15 Å
Volume 280.3 Å³ per formula unit, formation energy -8.87 eV per formula unit

V6GaSb
Space group Pm-3 (No. 200), 8 atoms in the conventional cell
Cell: a = 4.867 Å
V ×6 at 0.7432 0.0000 0.5000; neighbours 10 V at 2.37–2.98 Å, 2 Ga at 2.71 Å, 2 Sb at 2.74 Å
Ga ×1 at 0.5000 0.5000 0.5000; neighbours 12 V at 2.71 Å
Sb ×1 at 0.0000 0.0000 0.0000; neighbours 12 V at 2.74 Å
Volume 115.3 Å³ per formula unit, formation energy -1.94 eV per formula unit

Zr10Ga3Sb3
Space group P-62m (No. 189), 16 atoms in the conventional cell
Cell: a = 8.258 Å, c = 5.677 Å
Zr ×4 at 0.6667 0.3333 0.7431; neighbours 8 Zr at 2.76–3.50 Å, 3 Ga at 2.91 Å, 3 Sb at 2.92 Å
Zr ×3 at 0.7490 0.7490 0.5000; neighbours 3 Ga at 2.82–2.98 Å, 2 Sb at 3.08 Å, 10 Zr at 3.44–3.59 Å
Zr ×3 at 0.2455 0.2455 0.0000; neighbours 3 Sb at 2.86–2.96 Å, 2 Ga at 3.07 Å, 10 Zr at 3.50 Å
Ga ×3 at 0.3882 0.3882 0.5000; neighbours 9 Zr at 2.82–3.07 Å
Sb ×3 at 0.6043 0.6043 0.0000; neighbours 9 Zr at 2.86–3.08 Å
Volume 335.3 Å³ per formula unit, formation energy -12.14 eV per formula unit

Sc5Ga3
Space group C2/m (No. 12), 32 atoms in the conventional cell
Cell: a = 8.058 Å, b = 13.945 Å, c = 5.922 Å, β = 91.22 °
Sc ×4 at 0.5000 0.3185 0.5000; neighbours 6 Ga at 2.81–2.97 Å, 8 Sc at 2.99–3.63 Å
Sc ×8 at 0.3778 0.8804 0.7565; neighbours 5 Ga at 2.84–3.42 Å, 10 Sc at 3.32–3.66 Å
Sc ×4 at 0.2662 0.0000 0.2609; neighbours 5 Ga at 2.83–3.57 Å, 10 Sc at 3.32–3.63 Å
Sc ×4 at 0.5000 0.3494 0.0000; neighbours 6 Ga at 2.81–2.95 Å, 9 Sc at 2.99–4.20 Å
Ga ×4 at 0.0948 0.0000 0.6997; neighbours 1 Ga at 2.79 Å, 9 Sc at 2.84–3.57 Å
Ga ×8 at 0.7004 0.2011 0.7795; neighbours 9 Sc at 2.81–3.42 Å, 1 Ga at 3.04 Å
Volume 166.3 Å³ per formula unit, formation energy -4.62 eV per formula unit

Sc3Ga
Space group P6_3/mmc (No. 194), 8 atoms in the conventional cell
Cell: a = 6.257 Å, c = 4.970 Å
Sc ×6 at 0.3422 0.1711 0.7500; neighbours 4 Ga at 3.04–3.13 Å, 8 Sc at 3.05–3.21 Å
Ga ×2 at 0.6667 0.3333 0.2500; neighbours 12 Sc at 3.04–3.13 Å
Volume 84.3 Å³ per formula unit, formation energy -1.37 eV per formula unit